# Relaxed crystal structures (calculated, from a machine-learned potential, ±3 kJ/mol per atom)

### SiO2
Space group P-4 (No. 81), 60 atoms in the conventional cell
Cell: a = 13.099 Å, c = 6.391 Å
Si ×4 at 0.5455 0.8665 0.8705; neighbours 4 O at 1.60–1.62 Å
Si ×4 at 0.6340 0.4549 0.1198; neighbours 4 O at 1.60–1.62 Å
Si ×4 at 0.8651 0.0409 0.6200; neighbours 4 O at 1.60–1.62 Å
Si ×4 at 0.6335 0.0456 0.6304; neighbours 4 O at 1.60–1.62 Å
Si ×2 at 0.5000 0.0000 0.2505; neighbours 4 O at 1.61 Å
Si ×1 at 0.5000 0.5000 0.5000; neighbours 4 O at 1.61 Å
Si ×1 at 0.0000 0.0000 0.0000; neighbours 4 O at 1.61 Å
O ×4 at 0.5820 0.7502 0.8756; neighbours 2 Si at 1.60 Å
O ×4 at 0.7501 0.0815 0.6251; neighbours 2 Si at 1.60 Å
O ×4 at 0.6242 0.9325 0.7307; neighbours 2 Si at 1.62 Å
O ×4 at 0.6250 0.5670 0.0152; neighbours 2 Si at 1.62 Å
O ×4 at 0.8727 0.9388 0.4781; neighbours 2 Si at 1.61 Å
O ×4 at 0.8755 0.5677 0.2298; neighbours 2 Si at 1.62 Å
O ×4 at 0.5440 0.9097 0.1060; neighbours 2 Si at 1.61 Å
O ×4 at 0.5918 0.4588 0.3560; neighbours 2 Si at 1.61 Å
O ×4 at 0.9008 0.0158 0.8553; neighbours 2 Si at 1.61 Å
O ×4 at 0.5901 0.0443 0.3950; neighbours 2 Si at 1.61 Å
Volume 54.8 Å³ per formula unit, formation energy -908 kJ/mol

---

### SiO2
Space group Pbcm (No. 57), 96 atoms in the conventional cell
Cell: a = 6.904 Å, b = 14.977 Å, c = 17.218 Å
Si ×8 at 0.1167 0.2262 0.8409; neighbours 4 O at 1.59–1.61 Å
Si ×8 at 0.1078 0.4018 0.9311; neighbours 4 O at 1.60 Å
Si ×8 at 0.8445 0.0994 0.9246; neighbours 4 O at 1.60 Å
Si ×8 at 0.4335 0.3396 0.0405; neighbours 4 O at 1.60 Å
O ×8 at 0.9221 0.1732 0.8644; neighbours 2 Si at 1.61 Å
O ×8 at 0.2970 0.1845 0.8872; neighbours 2 Si at 1.60 Å
O ×8 at 0.0966 0.3307 0.8617; neighbours 2 Si at 1.60 Å
O ×4 at 0.1548 0.2161 0.7500; neighbours 2 Si at 1.59 Å
O ×8 at 0.0896 0.5012 0.8964; neighbours 2 Si at 1.61 Å
O ×8 at 0.3105 0.3952 0.9775; neighbours 2 Si at 1.61 Å
O ×8 at 0.9322 0.3810 0.9901; neighbours 2 Si at 1.61 Å
O ×8 at 0.6127 0.1028 0.9290; neighbours 2 Si at 1.60 Å
O ×4 at 0.5144 0.2500 0.0000; neighbours 2 Si at 1.61 Å
Volume 55.6 Å³ per formula unit, formation energy -911 kJ/mol

---

### Si4O9
Space group C2/c (No. 15), 104 atoms in the conventional cell
Cell: a = 10.304 Å, b = 10.486 Å, c = 13.125 Å, β = 106.09 °
Si ×8 at 0.2203 0.6541 0.2828; neighbours 4 O at 1.59–1.62 Å
Si ×4 at 0.0000 0.4456 0.2500; neighbours 4 O at 1.60 Å
Si ×4 at 0.0000 0.8603 0.2500; neighbours 4 O at 1.60–1.62 Å
Si ×8 at 0.0312 0.2599 0.0655; neighbours 4 O at 1.59–1.66 Å
Si ×8 at 0.8460 0.0588 0.1033; neighbours 4 O at 1.60–1.66 Å
O ×8 at 0.0142 0.3304 0.9494; neighbours 1 Si at 1.66 Å
O ×8 at 0.7061 0.9905 0.0300; neighbours 1 Si at 1.66 Å
O ×8 at 0.8047 0.8711 0.6980; neighbours 2 Si at 1.60 Å
O ×8 at 0.1724 0.8166 0.6040; neighbours 2 Si at 1.61 Å
O ×8 at 0.9584 0.0495 0.6459; neighbours 2 Si at 1.61 Å
O ×8 at 0.0198 0.6424 0.6557; neighbours 2 Si at 1.59 Å
O ×8 at 0.0940 0.1614 0.4623; neighbours 2 Si at 1.61 Å
O ×8 at 0.8724 0.2227 0.7563; neighbours 2 Si at 1.60 Å
O ×8 at 0.6330 0.9686 0.7924; neighbours 2 Si at 1.59 Å
Volume 170.3 Å³ per formula unit, formation energy -3296 kJ/mol